# Crystal structures (calculated, from a machine-learned potential, ±0.03 eV per atom)

### LiNiP3O9
Space group P-1 (No. 2), 56 atoms in the conventional cell
Cell: a = 9.190 Å, b = 9.270 Å, c = 9.491 Å, α = 108.91 °, β = 105.46 °, γ = 109.48 °
Li ×2 at 0.2288 0.7589 0.7265
Li ×2 at 0.9378 0.6867 0.7891
Ni ×2 at 0.6619 0.0587 0.4855
Ni ×2 at 0.6094 0.8298 0.6901
P ×2 at 0.1999 0.0727 0.9109
P ×2 at 0.5324 0.1410 0.8937
P ×2 at 0.0067 0.3846 0.6362
P ×2 at 0.9524 0.2052 0.8361
P ×2 at 0.5941 0.3441 0.7159
P ×2 at 0.3287 0.4315 0.5908
O ×2 at 0.0626 0.7440 0.0090
O ×2 at 0.3631 0.1547 0.8765
O ×2 at 0.1107 0.1721 0.8445
O ×2 at 0.0070 0.3620 0.7942
O ×2 at 0.6280 0.3002 0.8645
O ×2 at 0.3690 0.8344 0.9457
O ×2 at 0.0998 0.8891 0.7949
O ×2 at 0.0368 0.5598 0.6682
O ×2 at 0.1611 0.3532 0.6153
O ×2 at 0.4459 0.3930 0.7188
O ×2 at 0.7931 0.0540 0.6868
O ×2 at 0.7508 0.8640 0.9100
O ×2 at 0.7459 0.4803 0.7371
O ×2 at 0.5162 0.1724 0.5566
O ×2 at 0.3943 0.6197 0.6479
O ×2 at 0.4835 0.9788 0.7414
O ×2 at 0.3015 0.3199 0.4234
O ×2 at 0.1525 0.7621 0.5075
Volume 163.6 Å³ per formula unit, formation energy −32.46 eV per formula unit

### LiNiP5O15
Space group P2_1/c (No. 14), 88 atoms in the conventional cell
Cell: a = 8.385 Å, b = 13.358 Å, c = 10.015 Å, β = 101.82 °
Li ×4 at 0.1552 0.9276 0.3264
Ni ×2 at 0.5000 0.5000 0.0000
Ni ×2 at 0.5000 0.5000 0.5000
P ×4 at 0.8076 0.5741 0.4125
P ×4 at 0.0093 0.2555 0.4335
P ×4 at 0.4903 0.8607 0.2371
P ×4 at 0.1947 0.0912 0.5813
P ×4 at 0.4887 0.3609 0.7619
O ×4 at 0.4536 0.6184 0.5869
O ×4 at 0.3024 0.1507 0.1909
O ×4 at 0.6802 0.6377 0.7935
O ×4 at 0.5721 0.0668 0.1880
O ×4 at 0.7193 0.9846 0.4908
O ×4 at 0.1484 0.7106 0.0442
O ×4 at 0.0504 0.1483 0.0201
O ×4 at 0.2855 0.0472 0.9787
O ×4 at 0.1622 0.1866 0.4796
O ×4 at 0.4047 0.9206 0.3261
O ×4 at 0.4978 0.3769 0.9122
O ×4 at 0.5559 0.2523 0.7456
O ×4 at 0.0295 0.7265 0.7171
O ×4 at 0.8785 0.0027 0.8398
O ×4 at 0.9533 0.5606 0.8763
Volume 274.5 Å³ per formula unit, formation energy −46.47 eV per formula unit